# Relaxed crystal structures (computed, machine-learned potential, ±5 kJ/mol per atom)

LiMgPb2
Space group Cm (No. 8), 8 atoms in the conventional cell
Cell: a = 7.198 Å, b = 7.212 Å, c = 5.100 Å, β = 134.77 °
Li ×2 at 0.9988 0.0000 0.9993
Mg ×2 at 0.5002 0.0000 0.0006
Pb ×4 at 0.4998 0.2506 0.5000
Volume 94.0 Å³ per formula unit, formation energy −78 kJ/mol

CsBaCr3F12
Space group C2/c (No. 15), 136 atoms in the conventional cell
Cell: a = 17.092 Å, b = 9.828 Å, c = 14.874 Å, β = 124.36 °
Cs ×8 at 0.3865 0.8903 0.5350
Ba ×8 at 0.8705 0.8698 0.4990
Cr ×8 at 0.2780 0.8679 0.7292
Cr ×8 at 0.4017 0.4473 0.2642
Cr ×8 at 0.5934 0.8170 0.2265
F ×8 at 0.4809 0.5877 0.9144
F ×8 at 0.5496 0.6309 0.2047
F ×8 at 0.1962 0.0131 0.7142
F ×8 at 0.6742 0.5067 0.8821
F ×8 at 0.6840 0.7670 0.1956
F ×8 at 0.6787 0.7978 0.3791
F ×4 at 0.5000 0.6097 0.7500
F ×8 at 0.4969 0.1644 0.9223
F ×4 at 0.5000 0.8750 0.2500
F ×8 at 0.2233 0.8931 0.5807
F ×8 at 0.3604 0.7359 0.7318
F ×8 at 0.8294 0.6552 0.3763
F ×8 at 0.6248 0.0041 0.2365
Volume 257.8 Å³ per formula unit, formation energy −5340 kJ/mol

K2UBr5
Space group Pnma (No. 62), 32 atoms in the conventional cell
Cell: a = 13.233 Å, b = 9.117 Å, c = 8.331 Å
K ×8 at 0.8275 0.0048 0.4470
U ×4 at 0.9943 0.2500 0.9213
Br ×4 at 0.9941 0.2500 0.5651
Br ×8 at 0.5807 0.4546 0.3305
Br ×4 at 0.7102 0.2500 0.6679
Br ×4 at 0.8170 0.2500 0.1332
Volume 251.3 Å³ per formula unit, formation energy −1492 kJ/mol

WTeSe
Space group P3m1 (No. 156), 6 atoms in the conventional cell
Cell: a = 3.389 Å, c = 21.629 Å
Te ×1 at 0.6667 0.3333 0.5430
Te ×1 at 0.6667 0.3333 0.3715
W ×1 at 0.6667 0.3333 0.1445
W ×1 at 0.0000 0.0000 0.4574
Se ×1 at 0.0000 0.0000 0.0691
Se ×1 at 0.0000 0.0000 0.2201
Volume 107.6 Å³ per formula unit, formation energy −90 kJ/mol

# Relaxed crystal structures (±0.05 eV/atom)

### Li3AlSiO5
Space group Pna2_1 (No. 33), 40 atoms in the conventional cell
Cell: a = 5.302 Å, b = 15.446 Å, c = 4.765 Å
Li ×4; neighbours 4 O at 1.87–2.05 Å
Li ×4; neighbours 4 O at 1.92–2.05 Å
Li ×4; neighbours 4 O at 1.90–2.06 Å
Al ×4; neighbours 4 O at 1.75–1.78 Å
Si ×4; neighbours 4 O at 1.60–1.68 Å
O ×4; neighbours 1 Si at 1.60 Å, 3 Li at 1.90–1.95 Å
O ×4; neighbours 1 Si at 1.60 Å, 3 Li at 1.87–1.95 Å
O ×4; neighbours 1 Si at 1.68 Å, 1 Al at 1.78 Å, 2 Li at 2.01–2.05 Å
O ×4; neighbours 1 Si at 1.66 Å, 1 Al at 1.76 Å, 2 Li at 2.05 Å
O ×4; neighbours 2 Al at 1.75 Å, 2 Li at 1.98–2.05 Å
Volume 97.6 Å³ per formula unit, formation energy -2.975 eV/atom

### MgHf2
Space group C2/c (No. 15), 12 atoms in the conventional cell
Cell: a = 9.410 Å, b = 5.567 Å, c = 5.865 Å, β = 121.93 °
Hf ×8; neighbours 7 Hf at 3.04–3.19 Å, 5 Mg at 3.08–3.20 Å
Mg ×4; neighbours 10 Hf at 3.08–3.20 Å, 2 Mg at 3.09 Å
Volume 65.2 Å³ per formula unit, formation energy 0.099 eV/atom

### Mg2DyMo3S8
Space group R-3m (No. 166), 42 atoms in the conventional cell
Cell: a = 7.432 Å, c = 18.327 Å
Dy ×3; neighbours 6 S at 2.68 Å
Mg ×6; neighbours 4 S at 2.41–2.48 Å
Mo ×9; neighbours 6 S at 2.50–2.53 Å
S ×6; neighbours 1 Mg at 2.48 Å, 3 Mo at 2.53 Å
S ×18; neighbours 1 Mg at 2.41 Å, 2 Mo at 2.50 Å, 1 Dy at 2.68 Å
Volume 292.2 Å³ per formula unit, formation energy -1.111 eV/atom

### Li2FeSiO4
Space group Pna2_1 (No. 33), 32 atoms in the conventional cell
Cell: a = 10.763 Å, b = 6.127 Å, c = 4.950 Å
Li ×4; neighbours 4 O at 1.90–1.99 Å
Li ×4; neighbours 4 O at 1.90–2.01 Å
Fe ×4; neighbours 4 O at 1.97–2.04 Å
Si ×4; neighbours 4 O at 1.62–1.64 Å
O ×4; neighbours 1 Si at 1.62 Å, 2 Li at 1.90 Å, 1 Fe at 1.99 Å
O ×4; neighbours 1 Si at 1.64 Å, 2 Li at 1.96–1.98 Å, 1 Fe at 1.98 Å
O ×4; neighbours 1 Si at 1.64 Å, 1 Fe at 1.97 Å, 2 Li at 1.98 Å
O ×4; neighbours 1 Si at 1.64 Å, 2 Li at 1.99–2.01 Å, 1 Fe at 2.04 Å
Volume 81.6 Å³ per formula unit, formation energy -2.508 eV/atom